Crystal structure (calculated, ±0.05 eV per atom)

### EuB6
Space group Pm-3m (No. 221), 7 atoms in the conventional cell
Cell: a = 4.163 Å
Eu ×1 at 0.5000 0.5000 0.5000; neighbours 24 B at 3.06 Å, 6 Eu at 4.16 Å
B ×6 at 0.2977 0.0000 0.0000; neighbours 5 B at 1.68–1.75 Å, 4 Eu at 3.06 Å
Volume 72.1 Å³ per formula unit, formation energy -3.56 eV per formula unit
Same arrangement of atoms: YB6, TmB6, HoB6, CeB6